Relaxed crystal structures (computed, ±5 kJ/mol per atom)

Cu3Cd
Space group Pm-3m (No. 221), 4 atoms in the conventional cell
Cell: a = 3.791 Å
Cd ×1 at 0.5000 0.5000 0.5000; neighbours 12 Cu at 2.68 Å
Cu ×3 at 0.5000 0.0000 0.0000; neighbours 4 Cd at 2.68 Å, 8 Cu at 2.68 Å
Volume 54.5 Å³ per formula unit, formation energy 8 kJ/mol

Co3O4F2
Space group C2/m (No. 12), 36 atoms in the conventional cell
Cell: a = 6.411 Å, b = 5.979 Å, c = 8.769 Å, β = 90.45 °
Co ×4 at 0.9925 0.0000 0.3251; neighbours 3 O at 1.82 Å, 3 F at 1.94–2.04 Å
Co ×2 at 0.0000 0.0000 0.0000; neighbours 4 O at 1.82–1.89 Å, 2 F at 2.04 Å
Co ×4 at 0.5233 0.0000 0.1652; neighbours 5 O at 1.84–1.88 Å, 1 F at 1.92 Å
Co ×2 at 0.5000 0.0000 0.5000; neighbours 4 O at 1.89 Å, 2 F at 1.97 Å
O ×4 at 0.1900 0.0000 0.8369; neighbours 3 Co at 1.83–1.89 Å
O ×4 at 0.5000 0.8039 0.0000; neighbours 3 Co at 1.82–1.87 Å
O ×8 at 0.5117 0.8039 0.3319; neighbours 3 Co at 1.82–1.89 Å
F ×4 at 0.2233 0.0000 0.1664; neighbours 3 Co at 1.92–2.04 Å
F ×4 at 0.1929 0.0000 0.4925; neighbours 3 Co at 1.94–2.00 Å
Volume 84.0 Å³ per formula unit, formation energy -1149 kJ/mol

* * *

Relaxed crystal structures (±1.2 kcal/mol per atom)

RbYO3
Space group Pmm2 (No. 25), 5 atoms in the conventional cell
Cell: a = 4.415 Å, b = 4.549 Å, c = 4.551 Å
Rb ×1 at 0.0000 0.0000 0.9983; neighbours 12 O at 3.17–3.24 Å
Y ×1 at 0.5000 0.5000 0.4995; neighbours 6 O at 2.21–2.28 Å
O ×1 at 0.5000 0.5000 0.9992; neighbours 2 Y at 2.27 Å, 4 Rb at 3.17 Å
O ×1 at 0.5000 0.0000 0.4977; neighbours 2 Y at 2.27 Å, 4 Rb at 3.17 Å
O ×1 at 0.0000 0.5000 0.5053; neighbours 2 Y at 2.21 Å, 4 Rb at 3.20–3.24 Å
Volume 91.4 Å³ per formula unit, formation energy -230 kcal/mol

PrSmIr2
Space group Fm-3m (No. 225), 16 atoms in the conventional cell
Cell: a = 6.953 Å
Pr ×4 at 0.0000 0.0000 0.5000; neighbours 8 Ir at 3.01 Å, 6 Sm at 3.48 Å, 12 Pr at 4.92 Å
Sm ×4 at 0.5000 0.0000 0.5000; neighbours 8 Ir at 3.01 Å, 6 Pr at 3.48 Å, 12 Sm at 4.92 Å
Ir ×8 at 0.2500 0.7500 0.7500; neighbours 4 Sm at 3.01 Å, 4 Pr at 3.01 Å, 6 Ir at 3.48 Å
Volume 84.0 Å³ per formula unit, formation energy -55 kcal/mol

CrSi
Space group P2_13 (No. 198), 8 atoms in the conventional cell
Cell: a = 4.602 Å
Cr ×4 at 0.3624 0.1376 0.8624; neighbours 7 Si at 2.31–2.56 Å, 6 Cr at 2.82 Å
Si ×4 at 0.6525 0.8475 0.1525; neighbours 7 Cr at 2.31–2.56 Å
Volume 24.4 Å³ per formula unit, formation energy -11 kcal/mol